Relaxed crystal structures (calculated, ±0.03 eV per atom)

LaZrO3
Space group Pm-3m (No. 221), 5 atoms in the conventional cell
Cell: a = 4.126 Å
La ×1 at 0.0000 0.0000 0.0000; neighbours 12 O at 2.92 Å
Zr ×1 at 0.5000 0.5000 0.5000; neighbours 6 O at 2.06 Å
O ×3 at 0.5000 0.5000 0.0000; neighbours 2 Zr at 2.06 Å, 4 La at 2.92 Å
Volume 70.3 Å³ per formula unit, formation energy −16.55 eV per formula unit
Same arrangement of atoms: MgAlO3, BeThO3, RbCaF3, TlTcO3

RbBe2B3O7
Space group Pmn2_1 (No. 31), 52 atoms in the conventional cell
Cell: a = 7.663 Å, b = 17.601 Å, c = 4.375 Å
Rb ×2 at 0.0000 0.8591 0.9506; neighbours 13 O at 2.79–3.71 Å
Rb ×2 at 0.5000 0.6503 0.9338; neighbours 12 O at 2.91–3.52 Å
Be ×4 at 0.6873 0.9594 0.4362; neighbours 4 O at 1.61–1.67 Å
Be ×4 at 0.8253 0.5362 0.3495; neighbours 4 O at 1.57–1.64 Å
B ×2 at 0.5000 0.9807 0.9388; neighbours 3 O at 1.37 Å
B ×2 at 0.0000 0.5084 0.8557; neighbours 3 O at 1.37 Å
B ×4 at 0.6580 0.8174 0.5231; neighbours 3 O at 1.33–1.39 Å
B ×4 at 0.8362 0.6940 0.4227; neighbours 3 O at 1.32–1.39 Å
O ×2 at 0.5000 0.9739 0.2518; neighbours 1 B at 1.37 Å, 2 Be at 1.67 Å, 1 Rb at 3.06 Å
O ×4 at 0.6567 0.9873 0.7878; neighbours 1 B at 1.38 Å, 2 Be at 1.63–1.65 Å, 2 Rb at 3.31–3.54 Å
O ×2 at 0.0000 0.5073 0.1678; neighbours 1 B at 1.37 Å, 2 Be at 1.64 Å, 1 Rb at 3.01 Å
O ×4 at 0.6552 0.4930 0.2015; neighbours 1 B at 1.37 Å, 2 Be at 1.63 Å, 1 Rb at 3.23 Å
O ×4 at 0.7585 0.8736 0.4244; neighbours 1 B at 1.33 Å, 1 Be at 1.61 Å, 2 Rb at 2.79–2.96 Å
O ×2 at 0.5000 0.8332 0.6673; neighbours 2 B at 1.39 Å, 1 Rb at 3.42 Å
O ×4 at 0.6953 0.7408 0.4954; neighbours 2 B at 1.38 Å, 3 Rb at 2.91–3.71 Å
O ×2 at 0.0000 0.7270 0.4589; neighbours 2 B at 1.39 Å, 2 Rb at 3.17–3.22 Å
O ×4 at 0.7992 0.6245 0.3321; neighbours 1 B at 1.32 Å, 1 Be at 1.57 Å, 2 Rb at 2.92–3.52 Å
Volume 147.5 Å³ per formula unit, formation energy −36.77 eV per formula unit

CuO2
Space group I4_1/amd (No. 141), 24 atoms in the conventional cell, origin choice 2
Cell: a = 5.599 Å, c = 8.558 Å
Cu ×8 at 0.5000 0.0000 0.0000; neighbours 6 O at 1.87–2.05 Å
O ×16 at 0.7217 0.2500 0.0116; neighbours 3 Cu at 1.87–2.05 Å
Volume 33.5 Å³ per formula unit, formation energy 0.01 eV per formula unit